Relaxed crystal structures (computed, machine-learned potential, ±0.03 eV/atom)

### Li2NiP2O7
Space group P2_1 (No. 4), 24 atoms in the conventional cell
Cell: a = 4.906 Å, b = 8.099 Å, c = 7.028 Å, β = 109.22 °
Li ×2 at 0.8342 0.1447 0.3501; neighbours 4 O at 1.89–2.08 Å
Li ×2 at 0.3482 0.3173 0.0884; neighbours 4 O at 1.90–2.29 Å
Ni ×2 at 0.7967 0.5039 0.2797; neighbours 6 O at 1.99–2.14 Å
P ×2 at 0.6059 0.8162 0.4813; neighbours 4 O at 1.51–1.60 Å
P ×2 at 0.7892 0.2078 0.9141; neighbours 4 O at 1.51–1.60 Å
O ×2 at 0.9206 0.6816 0.1138; neighbours 1 P at 1.51 Å, 1 Li at 1.93 Å, 1 Ni at 2.07 Å
O ×2 at 0.8241 0.2974 0.1105; neighbours 1 P at 1.52 Å, 2 Li at 2.08–2.29 Å, 1 Ni at 2.08 Å
O ×2 at 0.7998 0.9657 0.5158; neighbours 1 P at 1.51 Å, 1 Li at 1.90 Å, 1 Ni at 2.05 Å
O ×2 at 0.7691 0.6564 0.4955; neighbours 1 P at 1.51 Å, 1 Li at 1.89 Å, 1 Ni at 1.99 Å
O ×2 at 0.5775 0.3124 0.3816; neighbours 1 P at 1.52 Å, 2 Li at 1.91–2.00 Å, 1 Ni at 2.14 Å
O ×2 at 0.3820 0.5508 0.0975; neighbours 1 P at 1.51 Å, 1 Li at 1.90 Å, 1 Ni at 2.05 Å
O ×2 at 0.3942 0.8349 0.2538; neighbours 2 P at 1.60 Å
Volume 131.9 Å³ per formula unit, formation energy -2.417 eV/atom

### LiNi5P8O28
Space group P-1 (No. 2), 84 atoms in the conventional cell
Cell: a = 8.906 Å, b = 10.338 Å, c = 12.323 Å, α = 80.04 °, β = 73.56 °, γ = 65.32 °
Li ×1 at 0.0000 0.5000 0.0000; neighbours 6 O at 2.06–2.48 Å
Li ×1 at 0.0000 0.5000 0.5000; neighbours 4 O at 1.93–2.10 Å
Ni ×2 at 0.6126 0.2842 0.1074; neighbours 6 O at 1.82–1.99 Å
Ni ×2 at 0.3935 0.7192 0.3900; neighbours 6 O at 1.81–1.94 Å
Ni ×2 at 0.2497 0.2455 0.5648; neighbours 6 O at 1.95–2.10 Å
Ni ×2 at 0.2606 0.2446 0.0667; neighbours 6 O at 1.87–2.19 Å
Ni ×2 at 0.1893 0.9892 0.2378; neighbours 5 O at 1.93–2.26 Å
P ×2 at 0.3461 0.9575 0.4545; neighbours 4 O at 1.47–1.58 Å
P ×2 at 0.1263 0.7060 0.2998; neighbours 4 O at 1.49–1.61 Å
P ×2 at 0.6539 0.7995 0.6964; neighbours 4 O at 1.48–1.61 Å
P ×2 at 0.6482 0.7950 0.1891; neighbours 4 O at 1.47–1.62 Å
P ×2 at 0.3400 0.9517 0.9577; neighbours 4 O at 1.50–1.58 Å
P ×2 at 0.7213 0.4575 0.9010; neighbours 4 O at 1.49–1.57 Å
P ×2 at 0.2679 0.5433 0.5940; neighbours 4 O at 1.48–1.61 Å
P ×2 at 0.8988 0.2844 0.2057; neighbours 4 O at 1.48–1.60 Å
O ×2 at 0.7524 0.7723 0.2700; neighbours 1 P at 1.47 Å, 1 Ni at 2.01 Å
O ×2 at 0.4728 0.7870 0.2412; neighbours 1 P at 1.54 Å, 1 Ni at 1.89 Å
O ×2 at 0.4882 0.8070 0.4634; neighbours 1 P at 1.55 Å, 2 Ni at 1.93–2.10 Å
O ×2 at 0.7713 0.0941 0.0881; neighbours 1 P at 1.53 Å, 1 Ni at 1.89 Å
O ×2 at 0.2665 0.6855 0.5297; neighbours 1 P at 1.54 Å, 1 Ni at 1.84 Å
O ×2 at 0.2675 0.0309 0.0640; neighbours 1 P at 1.50 Å, 2 Ni at 2.08–2.19 Å
O ×2 at 0.2724 0.0404 0.5556; neighbours 1 P at 1.47 Å, 1 Ni at 2.06 Å
O ×2 at 0.7697 0.0850 0.5964; neighbours 1 P at 1.58 Å, 2 Ni at 1.94–2.13 Å
O ×2 at 0.7751 0.7140 0.6001; neighbours 1 P at 1.48 Å, 1 Ni at 2.06 Å
O ×2 at 0.8677 0.3997 0.2897; neighbours 2 P at 1.60 Å
O ×2 at 0.0401 0.8622 0.7417; neighbours 1 P at 1.48 Å, 1 Ni at 1.95 Å
O ×2 at 0.5080 0.1965 0.0338; neighbours 1 P at 1.58 Å, 2 Ni at 1.98 Å
O ×2 at 0.7514 0.7086 0.0854; neighbours 1 P at 1.52 Å, 1 Ni at 1.87 Å, 1 Li at 2.48 Å
O ×2 at 0.6949 0.3677 0.6753; neighbours 1 P at 1.55 Å, 1 Ni at 1.81 Å
O ×2 at 0.2576 0.1803 0.2191; neighbours 1 P at 1.56 Å, 2 Ni at 1.88–2.26 Å
O ×2 at 0.0978 0.8489 0.2390; neighbours 1 P at 1.49 Å, 1 Ni at 1.93 Å
O ×2 at 0.4938 0.2432 0.2480; neighbours 1 P at 1.50 Å, 1 Ni at 1.84 Å
O ×2 at 0.7427 0.3145 0.9701; neighbours 1 P at 1.54 Å, 1 Ni at 1.82 Å
O ×2 at 0.0215 0.3126 0.0965; neighbours 1 P at 1.55 Å, 1 Ni at 1.89 Å, 1 Li at 2.06 Å
O ×2 at 0.9968 0.6884 0.4017; neighbours 1 P at 1.49 Å, 1 Ni at 1.95 Å, 1 Li at 2.10 Å
O ×2 at 0.4601 0.4715 0.1140; neighbours 1 P at 1.52 Å, 1 Ni at 1.84 Å
O ×2 at 0.4321 0.0393 0.3526; neighbours 2 P at 1.58–1.61 Å
O ×2 at 0.5813 0.9581 0.1365; neighbours 2 P at 1.56–1.62 Å
O ×2 at 0.2052 0.4577 0.5474; neighbours 1 P at 1.48 Å, 1 Li at 1.93 Å, 1 Ni at 2.04 Å
O ×2 at 0.7836 0.5493 0.9420; neighbours 1 P at 1.49 Å, 1 Ni at 1.99 Å, 1 Li at 2.08 Å
O ×2 at 0.5595 0.5387 0.3783; neighbours 1 P at 1.52 Å, 1 Ni at 1.83 Å
O ×2 at 0.1480 0.5942 0.2146; neighbours 2 P at 1.57–1.61 Å
O ×2 at 0.7208 0.3458 0.1809; neighbours 1 P at 1.54 Å, 1 Ni at 1.83 Å
Volume 493.5 Å³ per formula unit, formation energy -1.958 eV/atom

### LiNiPO4
Space group P2_1/c (No. 14), 84 atoms in the conventional cell
Cell: a = 8.504 Å, b = 7.304 Å, c = 16.837 Å, β = 117.42 °
Li ×4 at 0.6956 0.9967 0.9306; neighbours 4 O at 1.93–2.20 Å
Li ×4 at 0.3654 0.0175 0.5851; neighbours 4 O at 2.00–2.23 Å
Li ×4 at 0.0126 0.1163 0.2588; neighbours 3 O at 1.85–1.90 Å
Ni ×4 at 0.3575 0.6833 0.4037; neighbours 4 O at 1.94–2.00 Å
Ni ×4 at 0.6889 0.8287 0.7741; neighbours 4 O at 1.91–1.99 Å
Ni ×4 at 0.9995 0.6654 0.0699; neighbours 4 O at 1.94–2.02 Å
P ×4 at 0.3456 0.2482 0.4069; neighbours 4 O at 1.54 Å
P ×4 at 0.6947 0.2518 0.7720; neighbours 4 O at 1.53 Å
P ×4 at 0.9658 0.2435 0.0763; neighbours 4 O at 1.53–1.55 Å
O ×4 at 0.4191 0.4319 0.3943; neighbours 1 P at 1.54 Å, 1 Ni at 1.94 Å, 1 Li at 2.20 Å
O ×4 at 0.6007 0.8921 0.6454; neighbours 1 P at 1.55 Å, 1 Ni at 1.99 Å, 1 Li at 2.00 Å
O ×4 at 0.7538 0.4105 0.8394; neighbours 1 P at 1.54 Å, 1 Ni at 2.02 Å, 1 Li at 2.11 Å
O ×4 at 0.4288 0.2008 0.5071; neighbours 1 P at 1.54 Å, 1 Ni at 1.94 Å, 1 Li at 2.11 Å
O ×4 at 0.8996 0.8088 0.9579; neighbours 1 P at 1.55 Å, 1 Ni at 1.98 Å, 1 Li at 2.09 Å
O ×4 at 0.1968 0.7450 0.2798; neighbours 1 P at 1.53 Å, 1 Li at 1.85 Å, 1 Ni at 1.95 Å
O ×4 at 0.0664 0.2517 0.1788; neighbours 1 P at 1.53 Å, 1 Li at 1.89 Å, 1 Ni at 1.95 Å
O ×4 at 0.7307 0.0752 0.8272; neighbours 1 P at 1.54 Å, 1 Ni at 1.97 Å, 1 Li at 1.98 Å
O ×4 at 0.8850 0.4292 0.0318; neighbours 1 P at 1.55 Å, 1 Ni at 1.94 Å, 1 Li at 2.23 Å
O ×4 at 0.5007 0.2645 0.6997; neighbours 1 P at 1.54 Å, 1 Ni at 1.91 Å
O ×4 at 0.8066 0.1152 0.0459; neighbours 1 P at 1.53 Å, 1 Li at 1.93 Å, 1 Ni at 2.00 Å
O ×4 at 0.1430 0.2425 0.3690; neighbours 1 P at 1.54 Å, 1 Li at 1.90 Å, 1 Ni at 2.00 Å
Volume 77.4 Å³ per formula unit, formation energy -2.182 eV/atom

### Li2Ni3P4O14
Space group P2_1/c (No. 14), 46 atoms in the conventional cell
Cell: a = 7.167 Å, b = 7.722 Å, c = 9.297 Å, β = 110.13 °
Li ×4 at 0.7951 0.4159 0.3656; neighbours 5 O at 1.91–2.46 Å
Ni ×2 at 0.5000 0.0000 0.0000; neighbours 6 O at 2.02–2.11 Å
Ni ×4 at 0.6885 0.3739 0.0211; neighbours 6 O at 2.04–2.22 Å
P ×4 at 0.3814 0.2069 0.6938; neighbours 4 O at 1.50–1.57 Å
P ×4 at 0.0941 0.9494 0.7162; neighbours 4 O at 1.51–1.60 Å
O ×4 at 0.4887 0.7068 0.6368; neighbours 1 P at 1.53 Å, 2 Ni at 2.04–2.06 Å, 1 Li at 2.24 Å
O ×4 at 0.4638 0.0785 0.6069; neighbours 1 P at 1.52 Å, 2 Ni at 2.05 Å
O ×4 at 0.3466 0.3801 0.6169; neighbours 1 P at 1.50 Å, 1 Li at 1.91 Å, 1 Ni at 2.02 Å
O ×4 at 0.1750 0.1369 0.6929; neighbours 2 P at 1.57–1.60 Å
O ×4 at 0.8816 0.1686 0.4058; neighbours 1 P at 1.51 Å, 1 Li at 2.00 Å, 1 Ni at 2.05 Å
O ×4 at 0.7771 0.1142 0.1236; neighbours 1 P at 1.54 Å, 2 Ni at 2.11–2.22 Å, 1 Li at 2.46 Å
O ×4 at 0.8823 0.5085 0.2014; neighbours 1 P at 1.51 Å, 1 Li at 1.97 Å, 1 Ni at 2.05 Å
Volume 241.5 Å³ per formula unit, formation energy -2.295 eV/atom

### Li4NiP6O18
Space group P1 (No. 1), 29 atoms in the conventional cell
Cell: a = 7.195 Å, b = 7.351 Å, c = 8.310 Å, α = 104.67 °, β = 105.41 °, γ = 113.39 °
Li ×1 at 0.6240 0.4689 0.8718; neighbours 5 O at 1.94–2.39 Å
Li ×1 at 0.5546 0.9574 0.3796; neighbours 4 O at 1.90–2.44 Å
Li ×1 at 0.3857 0.5429 0.1203; neighbours 5 O at 2.00–2.18 Å
Li ×1 at 0.7966 0.9187 0.1610; neighbours 5 O at 2.01–2.22 Å
Ni ×1 at 0.2198 0.0869 0.8354; neighbours 5 O at 1.99–2.04 Å
P ×1 at 0.9557 0.3350 0.7823; neighbours 4 O at 1.46–1.61 Å
P ×1 at 0.3307 0.6995 0.8077; neighbours 4 O at 1.47–1.61 Å
P ×1 at 0.1622 0.2813 0.5423; neighbours 4 O at 1.46–1.62 Å
P ×1 at 0.8344 0.7282 0.4640; neighbours 4 O at 1.48–1.60 Å
P ×1 at 0.6621 0.3031 0.2085; neighbours 4 O at 1.47–1.61 Å
P ×1 at 0.0344 0.6585 0.2236; neighbours 4 O at 1.48–1.61 Å
O ×1 at 0.0943 0.2825 0.9127; neighbours 1 P at 1.50 Å, 1 Ni at 2.04 Å, 1 Li at 2.06 Å
O ×1 at 0.5034 0.6859 0.9428; neighbours 1 P at 1.49 Å, 3 Li at 2.05–2.18 Å
O ×1 at 0.1011 0.5865 0.8261; neighbours 2 P at 1.60 Å
O ×1 at 0.7320 0.2866 0.7654; neighbours 1 P at 1.46 Å, 1 Li at 1.94 Å
O ×1 at 0.3111 0.2430 0.6780; neighbours 1 P at 1.50 Å, 1 Ni at 2.02 Å, 1 Li at 2.04 Å
O ×1 at 0.9418 0.2254 0.5826; neighbours 2 P at 1.61 Å, 1 Li at 2.44 Å
O ×1 at 0.3682 0.9110 0.8062; neighbours 1 P at 1.47 Å, 1 Ni at 1.99 Å
O ×1 at 0.9140 0.8398 0.6636; neighbours 1 P at 1.48 Å, 1 Ni at 2.01 Å
O ×1 at 0.2719 0.5394 0.6059; neighbours 2 P at 1.61 Å
O ×1 at 0.7180 0.4715 0.4052; neighbours 2 P at 1.60 Å
O ×1 at 0.0928 0.1719 0.3463; neighbours 1 P at 1.46 Å, 1 Li at 2.01 Å
O ×1 at 0.6153 0.0938 0.2188; neighbours 1 P at 1.47 Å, 2 Li at 1.90–2.22 Å
O ×1 at 0.0473 0.7757 0.4202; neighbours 2 P at 1.59 Å
O ×1 at 0.6830 0.7726 0.3389; neighbours 1 P at 1.49 Å, 3 Li at 1.93–2.18 Å
O ×1 at 0.2612 0.7047 0.2458; neighbours 1 P at 1.48 Å, 2 Li at 1.93–2.00 Å
O ×1 at 0.8913 0.4083 0.1899; neighbours 2 P at 1.59–1.61 Å
O ×1 at 0.4917 0.3169 0.0683; neighbours 1 P at 1.51 Å, 1 Ni at 2.03 Å, 2 Li at 2.08–2.39 Å
O ×1 at 0.9014 0.7042 0.0867; neighbours 1 P at 1.48 Å, 2 Li at 1.99–2.03 Å
Volume 355.5 Å³ per formula unit, formation energy -2.426 eV/atom

### LiNiP4O12
Space group P2_1/c (No. 14), 72 atoms in the conventional cell
Cell: a = 7.445 Å, b = 8.591 Å, c = 14.311 Å, β = 113.07 °
Li ×4 at 0.6071 0.0936 0.0715; neighbours 3 O at 1.84–2.01 Å
Ni ×4 at 0.1567 0.1462 0.6499; neighbours 6 O at 1.83–2.10 Å
P ×4 at 0.1477 0.8107 0.5700; neighbours 4 O at 1.49–1.58 Å
P ×4 at 0.8564 0.5401 0.2398; neighbours 4 O at 1.47–1.60 Å
P ×4 at 0.7558 0.7399 0.0492; neighbours 4 O at 1.48–1.60 Å
P ×4 at 0.4410 0.5775 0.6908; neighbours 4 O at 1.45–1.63 Å
O ×4 at 0.6434 0.8807 0.0508; neighbours 1 P at 1.48 Å, 2 Li at 1.89–2.01 Å
O ×4 at 0.7485 0.6226 0.1341; neighbours 2 P at 1.58–1.60 Å
O ×4 at 0.3145 0.5700 0.7578; neighbours 2 P at 1.59 Å
O ×4 at 0.0871 0.8614 0.4617; neighbours 1 P at 1.50 Å, 1 Ni at 1.89 Å
O ×4 at 0.9166 0.6509 0.3293; neighbours 1 P at 1.52 Å, 1 Ni at 1.88 Å
O ×4 at 0.0177 0.2849 0.4123; neighbours 2 P at 1.58–1.60 Å
O ×4 at 0.2244 0.9347 0.6485; neighbours 1 P at 1.49 Å, 1 Ni at 1.89 Å
O ×4 at 0.9828 0.9394 0.2596; neighbours 1 P at 1.47 Å, 1 Ni at 2.09 Å
O ×4 at 0.3070 0.6800 0.5928; neighbours 2 P at 1.57–1.63 Å
O ×4 at 0.3900 0.1846 0.7553; neighbours 1 P at 1.50 Å, 1 Ni at 1.83 Å
O ×4 at 0.4737 0.4255 0.6557; neighbours 1 P at 1.45 Å, 1 Li at 1.84 Å
O ×4 at 0.2967 0.1554 0.5479; neighbours 1 P at 1.48 Å, 1 Ni at 2.10 Å
Volume 210.5 Å³ per formula unit, formation energy -2.177 eV/atom